# Crystal structures (computed, ±0.05 eV per atom)

Li3FeP8O24
Space group C2 (No. 5), 72 atoms in the conventional cell
Cell: a = 11.524 Å, b = 8.203 Å, c = 9.880 Å, β = 117.01 °
Li ×4 at 0.7526 0.2534 0.2639
Li ×2 at 0.5000 0.4544 0.0000
Fe ×2 at 0.0000 0.0549 0.5000
P ×4 at 0.0248 0.2562 0.2376
P ×4 at 0.8210 0.5079 0.0731
P ×4 at 0.5023 0.2395 0.2778
P ×4 at 0.2027 0.4916 0.4566
O ×4 at 0.4538 0.6206 0.8422
O ×4 at 0.0578 0.7525 0.1703
O ×4 at 0.2308 0.4239 0.6044
O ×4 at 0.7992 0.9232 0.9463
O ×4 at 0.0821 0.6125 0.4092
O ×4 at 0.8628 0.6468 0.1931
O ×4 at 0.4748 0.3836 0.3493
O ×4 at 0.2198 0.5715 0.0884
O ×4 at 0.0406 0.2305 0.6618
O ×4 at 0.5594 0.8960 0.8841
O ×4 at 0.3088 0.5796 0.4364
O ×4 at 0.3444 0.8559 0.6728
Volume 416.0 Å³ per formula unit, formation energy -81.25 eV per formula unit

NdNi4Al
Space group Cmmm (No. 65), 12 atoms in the conventional cell
Cell: a = 5.070 Å, b = 8.467 Å, c = 4.033 Å
Nd ×2 at 0.0000 0.0000 0.0000
Al ×2 at 0.0000 0.5000 0.5000
Ni ×4 at 0.0000 0.3315 0.0000
Ni ×4 at 0.7500 0.2500 0.5000
Volume 86.6 Å³ per formula unit, formation energy -2.87 eV per formula unit